Crystal structures (calculated, ±5 kJ/mol per atom)

### Sr3Ga3N5
Space group P-1 (No. 2), 22 atoms in the conventional cell
Cell: a = 5.918 Å, b = 7.194 Å, c = 8.663 Å, α = 108.33 °, β = 103.75 °, γ = 95.21 °
Sr ×2 at 0.6691 0.8619 0.8734; neighbours 7 N at 2.51–3.29 Å
Sr ×2 at 0.1818 0.5889 0.3915; neighbours 6 N at 2.48–3.37 Å
Sr ×2 at 0.6561 0.6539 0.2018; neighbours 6 N at 2.51–3.07 Å
Ga ×2 at 0.7093 0.9548 0.5685; neighbours 4 N at 1.94–2.05 Å
Ga ×2 at 0.0917 0.6841 0.0274; neighbours 4 N at 1.93–2.00 Å
Ga ×2 at 0.8764 0.1216 0.2843; neighbours 4 N at 1.92–2.03 Å
N ×2 at 0.6128 0.0528 0.3811; neighbours 3 Ga at 1.95–2.05 Å, 3 Sr at 2.66–2.87 Å
N ×2 at 0.7432 0.2236 0.1091; neighbours 2 Ga at 1.92 Å, 4 Sr at 2.51–3.37 Å
N ×2 at 0.0430 0.8906 0.2223; neighbours 3 Ga at 1.96–2.00 Å, 4 Sr at 2.66–3.23 Å
N ×2 at 0.1609 0.2882 0.4740; neighbours 2 Ga at 1.94–2.01 Å, 4 Sr at 2.48–3.29 Å
N ×2 at 0.7650 0.5270 0.9048; neighbours 2 Ga at 1.98–2.00 Å, 4 Sr at 2.51–2.70 Å
Volume 167.3 Å³ per formula unit, formation energy -788 kJ/mol

### Ga4Te3N2
Space group Pnma (No. 62), 36 atoms in the conventional cell
Cell: a = 6.332 Å, b = 11.293 Å, c = 11.217 Å
Ga ×4 at 0.0785 0.2500 0.3716; neighbours 2 N at 2.17 Å
Ga ×4 at 0.4421 0.2500 0.8838; neighbours 2 N at 1.89 Å, 2 Te at 2.67–2.74 Å
Ga ×8 at 0.2118 0.5003 0.5115; neighbours 2 N at 1.94 Å, 2 Te at 2.63–2.69 Å
Te ×4 at 0.5141 0.2500 0.6494; neighbours 2 Ga at 2.67–2.74 Å, 2 Te at 3.05 Å
Te ×8 at 0.0151 0.5192 0.8293; neighbours 2 Ga at 2.63–2.69 Å, 1 Te at 3.05 Å
N ×8 at 0.0008 0.6234 0.4895; neighbours 4 Ga at 1.89–2.17 Å
Volume 200.5 Å³ per formula unit, formation energy -171 kJ/mol

### Ga2V3N
Space group P4_132 (No. 213), 24 atoms in the conventional cell
Cell: a = 6.590 Å
V ×12 at 0.2926 0.4574 0.8750; neighbours 2 N at 2.06 Å, 6 V at 2.71–2.79 Å, 6 Ga at 2.71–2.81 Å
Ga ×8 at 0.6810 0.3190 0.8190; neighbours 3 Ga at 2.44 Å, 9 V at 2.71–2.81 Å
N ×4 at 0.3750 0.6250 0.1250; neighbours 6 V at 2.06 Å
Volume 71.5 Å³ per formula unit, formation energy -369 kJ/mol
Same arrangement of atoms: Zn2V3N, Co2Mo3N, Pd2Mo3N

### Y2GaN3
Space group Cmc2_1 (No. 36), 24 atoms in the conventional cell
Cell: a = 11.363 Å, b = 6.362 Å, c = 5.005 Å
Y ×8 at 0.6592 0.6822 0.9442; neighbours 5 N at 2.21–2.62 Å
Ga ×4 at 0.5000 0.1614 0.9774; neighbours 4 N at 1.92–2.03 Å
N ×8 at 0.6527 0.6790 0.4201; neighbours 1 Ga at 2.03 Å, 4 Y at 2.30–2.62 Å
N ×4 at 0.0000 0.6275 0.3659; neighbours 2 Ga at 1.92–1.96 Å, 2 Y at 2.21 Å
Volume 90.5 Å³ per formula unit, formation energy -744 kJ/mol

### YGaN2
Space group Pbca (No. 61), 64 atoms in the conventional cell
Cell: a = 4.974 Å, b = 9.954 Å, c = 16.623 Å
Y ×8 at 0.2416 0.9982 0.4372; neighbours 6 N at 2.28–2.61 Å
Y ×8 at 0.2659 0.2533 0.3124; neighbours 6 N at 2.29–2.63 Å
Ga ×8 at 0.2010 0.0230 0.1875; neighbours 4 N at 1.98–2.01 Å
Ga ×8 at 0.2997 0.2746 0.0624; neighbours 4 N at 1.98–2.01 Å
N ×8 at 0.1966 0.4926 0.3010; neighbours 2 Ga at 1.98–2.01 Å, 3 Y at 2.28–2.61 Å
N ×8 at 0.1991 0.2549 0.4484; neighbours 2 Ga at 1.98–2.00 Å, 3 Y at 2.29–2.57 Å
N ×8 at 0.2367 0.4731 0.0738; neighbours 2 Ga at 1.98–2.01 Å, 3 Y at 2.29–2.61 Å
N ×8 at 0.2426 0.2225 0.1762; neighbours 2 Ga at 1.98–2.01 Å, 3 Y at 2.29–2.63 Å
Volume 51.4 Å³ per formula unit, formation energy -402 kJ/mol

### YGaN2
Space group P2_1/c (No. 14), 16 atoms in the conventional cell
Cell: a = 5.792 Å, b = 6.918 Å, c = 5.778 Å, β = 109.62 °
Y ×4 at 0.3869 0.8955 0.7115; neighbours 6 N at 2.28–2.72 Å
Ga ×4 at 0.1067 0.3448 0.6166; neighbours 4 N at 1.93–2.06 Å
N ×4 at 0.2390 0.8968 0.0346; neighbours 2 Ga at 1.93–2.06 Å, 3 Y at 2.30–2.60 Å
N ×4 at 0.2733 0.3362 0.9694; neighbours 2 Ga at 1.94 Å, 3 Y at 2.28–2.72 Å
Volume 54.5 Å³ per formula unit, formation energy -408 kJ/mol